## Crystal structure (computed, from a machine-learned potential, ±5 kJ/mol per atom)

Co3Bi3N5
Space group P-1 (No. 2), 22 atoms in the conventional cell
Cell: a = 5.617 Å, b = 7.732 Å, c = 8.178 Å, α = 105.57 °, β = 104.61 °, γ = 103.03 °
Co ×2; neighbours 4 N at 1.85–1.96 Å
Co ×2; neighbours 4 N at 1.80–1.96 Å, 2 Co at 2.44–2.47 Å, 1 Bi at 2.65 Å
Co ×2; neighbours 4 N at 1.80–1.94 Å, 1 Co at 2.44 Å
Bi ×2; neighbours 1 N at 2.27 Å
Bi ×2; neighbours 3 N at 2.26–2.89 Å, 1 Co at 2.65 Å
Bi ×2; neighbours 5 N at 2.37–2.64 Å
N ×2; neighbours 3 Co at 1.88–1.89 Å, 1 Bi at 2.41 Å
N ×2; neighbours 2 Co at 1.80–1.96 Å, 2 Bi at 2.27–2.44 Å
N ×2; neighbours 2 Co at 1.85–1.94 Å, 2 Bi at 2.37–2.45 Å
N ×2; neighbours 3 Co at 1.80–1.96 Å, 2 Bi at 2.64–2.89 Å
N ×2; neighbours 2 Co at 1.94–1.96 Å, 2 Bi at 2.26–2.30 Å
Volume 157.1 Å³ per formula unit, formation energy 720 kJ/mol